# Relaxed crystal structures (calculated, ±3 kJ/mol per atom)

### Li3MgNi3O8
Space group P1 (No. 1), 15 atoms in the conventional cell
Cell: a = 4.843 Å, b = 5.010 Å, c = 5.716 Å, α = 91.15 °, β = 90.78 °, γ = 107.38 °
Li ×1 at 0.9910 0.4940 0.5302; neighbours 6 O at 1.94–2.45 Å
Li ×1 at 0.5132 0.5055 0.2214; neighbours 6 O at 2.06–2.44 Å
Li ×1 at 0.5016 0.5013 0.7564; neighbours 6 O at 2.05–2.17 Å
Mg ×1 at 0.4986 0.9958 0.4985; neighbours 6 O at 1.98–2.04 Å
Ni ×1 at 0.9986 0.0021 0.2475; neighbours 6 O at 1.88–2.10 Å
Ni ×1 at 0.5013 0.0035 0.9961; neighbours 6 O at 1.84–1.89 Å
Ni ×1 at 0.9989 0.9983 0.7526; neighbours 6 O at 1.87–1.91 Å
O ×1 at 0.2062 0.2166 0.5114; neighbours 2 Ni at 1.88–1.92 Å, 3 Li at 1.97–2.44 Å, 1 Mg at 2.04 Å
O ×1 at 0.7714 0.7602 0.5189; neighbours 2 Ni at 1.88–2.10 Å, 3 Li at 1.94–2.23 Å, 1 Mg at 2.02 Å
O ×1 at 0.2638 0.7944 0.2266; neighbours 2 Ni at 1.88 Å, 1 Mg at 1.98 Å, 2 Li at 2.14–2.45 Å
O ×1 at 0.7354 0.2122 0.2419; neighbours 2 Ni at 1.88 Å, 1 Mg at 2.00 Å, 2 Li at 2.07–2.25 Å
O ×1 at 0.7646 0.7954 0.9938; neighbours 3 Ni at 1.87–1.91 Å, 2 Li at 2.08 Å
O ×1 at 0.2545 0.2211 0.9843; neighbours 3 Ni at 1.84–2.08 Å, 2 Li at 2.05 Å
O ×1 at 0.2594 0.7888 0.7567; neighbours 2 Ni at 1.87–1.88 Å, 1 Mg at 2.00 Å, 2 Li at 2.07–2.11 Å
O ×1 at 0.7415 0.2110 0.7639; neighbours 2 Ni at 1.87–1.89 Å, 1 Mg at 1.99 Å, 2 Li at 2.09–2.12 Å
Volume 132.3 Å³ per formula unit, formation energy -2336 kJ/mol

### Li4MgNi3O8
Space group C2/m (No. 12), 32 atoms in the conventional cell
Cell: a = 9.852 Å, b = 5.728 Å, c = 5.783 Å, β = 125.74 °
Li ×4 at 0.2500 0.7500 0.5000; neighbours 6 O at 2.00–2.19 Å
Li ×2 at 0.5000 0.5000 0.5000; neighbours 6 O at 2.02–2.06 Å
Li ×2 at 0.0000 0.5000 0.5000; neighbours 6 O at 2.12–2.18 Å
Mg ×2 at 0.0000 0.5000 0.0000; neighbours 6 O at 2.01–2.02 Å
Ni ×4 at 0.2500 0.2500 0.0000; neighbours 6 O at 1.89–2.08 Å
Ni ×2 at 0.0000 0.0000 0.0000; neighbours 6 O at 1.88–1.90 Å
O ×8 at 0.5117 0.2650 0.7806; neighbours 2 Ni at 1.90 Å, 1 Mg at 2.02 Å, 3 Li at 2.06–2.18 Å
O ×4 at 0.2354 0.0000 0.2454; neighbours 3 Ni at 1.88–2.08 Å, 3 Li at 2.00–2.12 Å
O ×4 at 0.2505 0.0000 0.7881; neighbours 2 Ni at 1.89 Å, 1 Mg at 2.01 Å, 3 Li at 2.02–2.19 Å
Volume 132.4 Å³ per formula unit, formation energy -2744 kJ/mol

### Li3MgNi4O8
Space group P-1 (No. 2), 16 atoms in the conventional cell
Cell: a = 5.741 Å, b = 5.746 Å, c = 5.764 Å, α = 119.56 °, β = 119.12 °, γ = 90.86 °
Li ×1 at 0.0000 0.5000 0.0000; neighbours 6 O at 2.04–2.21 Å
Li ×1 at 0.5000 0.5000 0.5000; neighbours 6 O at 2.03–2.19 Å
Li ×1 at 0.0000 0.5000 0.5000; neighbours 6 O at 2.00–2.23 Å
Mg ×1 at 0.5000 0.5000 0.0000; neighbours 6 O at 2.02–2.07 Å
Ni ×1 at 0.5000 0.0000 0.0000; neighbours 6 O at 1.88–2.11 Å
Ni ×1 at 0.0000 0.0000 0.0000; neighbours 6 O at 2.03–2.07 Å
Ni ×1 at 0.0000 0.0000 0.5000; neighbours 6 O at 1.89–2.11 Å
Ni ×1 at 0.5000 0.0000 0.5000; neighbours 6 O at 1.90–2.10 Å
O ×2 at 0.7723 0.7591 0.4998; neighbours 3 Ni at 1.89–2.10 Å, 2 Li at 2.00–2.14 Å, 1 Mg at 2.07 Å
O ×2 at 0.7183 0.2184 0.9600; neighbours 3 Ni at 1.90–2.06 Å, 1 Mg at 2.05 Å, 2 Li at 2.12–2.23 Å
O ×2 at 0.2436 0.7775 0.4918; neighbours 3 Ni at 1.90–2.11 Å, 3 Li at 2.04–2.19 Å
O ×2 at 0.2749 0.2352 0.0091; neighbours 3 Ni at 1.88–2.11 Å, 1 Mg at 2.02 Å, 2 Li at 2.03–2.21 Å
Volume 136.1 Å³ per formula unit, formation energy -2641 kJ/mol

### Li9MgNi12O26
Space group P1 (No. 1), 48 atoms in the conventional cell
Cell: a = 7.450 Å, b = 7.625 Å, c = 8.032 Å, α = 76.23 °, β = 75.36 °, γ = 88.00 °
Li ×1 at 0.0038 0.0073 0.5002; neighbours 6 O at 2.01–2.21 Å
Li ×1 at 0.0714 0.3826 0.8818; neighbours 6 O at 2.02–2.24 Å
Li ×1 at 0.3044 0.5527 0.0415; neighbours 6 O at 1.94–2.41 Å
Li ×1 at 0.3907 0.9407 0.4409; neighbours 6 O at 1.98–2.34 Å
Li ×1 at 0.5250 0.6945 0.1937; neighbours 6 O at 1.99–2.28 Å
Li ×1 at 0.4608 0.2923 0.7952; neighbours 6 O at 1.95–2.34 Å
Li ×1 at 0.7770 0.8499 0.3524; neighbours 6 O at 2.04–2.21 Å
Li ×1 at 0.9142 0.6067 0.1134; neighbours 6 O at 2.03–2.21 Å
Li ×1 at 0.8405 0.2342 0.7260; neighbours 6 O at 2.03–2.30 Å
Mg ×1 at 0.0040 0.9965 0.0008; neighbours 6 O at 1.99–2.04 Å
Ni ×1 at 0.0806 0.3884 0.3778; neighbours 6 O at 1.86–2.07 Å
Ni ×1 at 0.2346 0.1493 0.1569; neighbours 6 O at 1.85–2.12 Å
Ni ×1 at 0.1534 0.7682 0.7705; neighbours 6 O at 1.86–1.89 Å
Ni ×1 at 0.3050 0.5455 0.5325; neighbours 6 O at 1.87–2.07 Å
Ni ×1 at 0.4633 0.3050 0.3098; neighbours 6 O at 1.86–2.09 Å
Ni ×1 at 0.6202 0.0730 0.0763; neighbours 6 O at 1.86–1.91 Å
Ni ×1 at 0.3847 0.9285 0.9206; neighbours 6 O at 1.86–1.89 Å
Ni ×1 at 0.5356 0.6937 0.6949; neighbours 6 O at 1.88–2.08 Å
Ni ×1 at 0.6903 0.4627 0.4622; neighbours 6 O at 1.86–2.10 Å
Ni ×1 at 0.8476 0.2306 0.2305; neighbours 6 O at 1.85–1.93 Å
Ni ×1 at 0.7672 0.8401 0.8459; neighbours 6 O at 1.84–2.09 Å
Ni ×1 at 0.9227 0.6113 0.6156; neighbours 6 O at 1.87–1.90 Å
O ×1 at 0.9971 0.0309 0.2457; neighbours 2 Ni at 1.85–1.90 Å, 2 Li at 2.02–2.05 Å, 1 Mg at 2.03 Å
O ×1 at 0.0634 0.3769 0.1465; neighbours 3 Ni at 1.87–2.12 Å, 3 Li at 2.04–2.14 Å
O ×1 at 0.0736 0.4101 0.6138; neighbours 3 Ni at 1.87–1.93 Å, 2 Li at 2.10 Å
O ×1 at 0.1485 0.7489 0.5429; neighbours 3 Ni at 1.88–1.91 Å, 2 Li at 2.21 Å
O ×1 at 0.2455 0.1646 0.3808; neighbours 3 Ni at 1.85–2.07 Å, 2 Li at 2.01–2.08 Å
O ×1 at 0.3032 0.5204 0.2891; neighbours 3 Ni at 1.86–2.01 Å, 2 Li at 1.94–2.03 Å
O ×1 at 0.1670 0.7812 0.9951; neighbours 2 Ni at 1.86–1.89 Å, 2 Li at 2.00–2.21 Å, 1 Mg at 2.01 Å
O ×1 at 0.4039 0.9315 0.1488; neighbours 3 Ni at 1.86–2.05 Å, 2 Li at 1.99–2.34 Å
O ×1 at 0.2430 0.1375 0.9264; neighbours 2 Ni at 1.86–1.88 Å, 2 Li at 1.95–2.24 Å, 1 Mg at 1.99 Å
O ×1 at 0.4671 0.2731 0.0794; neighbours 3 Ni at 1.87–1.92 Å, 2 Li at 2.26–2.41 Å
O ×1 at 0.3064 0.5657 0.7847; neighbours 3 Ni at 1.88–2.07 Å, 3 Li at 2.04–2.34 Å
O ×1 at 0.3677 0.9131 0.6971; neighbours 3 Ni at 1.86–2.05 Å, 1 Li at 1.98 Å
O ×1 at 0.4568 0.3445 0.5386; neighbours 3 Ni at 1.87–1.92 Å, 1 Li at 2.01 Å
O ×1 at 0.5241 0.6906 0.4645; neighbours 3 Ni at 1.88–2.10 Å, 3 Li at 2.11–2.17 Å
O ×1 at 0.6338 0.0811 0.3036; neighbours 3 Ni at 1.87–2.09 Å, 2 Li at 2.04 Å
O ×1 at 0.6898 0.4373 0.2347; neighbours 3 Ni at 1.88–1.93 Å, 2 Li at 2.03–2.28 Å
O ×1 at 0.5327 0.7223 0.9221; neighbours 3 Ni at 1.88 Å, 2 Li at 2.06–2.13 Å
O ×1 at 0.7590 0.8572 0.0802; neighbours 2 Ni at 1.90 Å, 1 Mg at 2.02 Å, 3 Li at 2.05–2.21 Å
O ×1 at 0.6059 0.0688 0.8486; neighbours 3 Ni at 1.87–2.08 Å, 2 Li at 2.00–2.08 Å
O ×1 at 0.8405 0.2140 0.0016; neighbours 2 Ni at 1.88 Å, 1 Mg at 2.02 Å, 2 Li at 2.07–2.18 Å
O ×1 at 0.7040 0.4702 0.6885; neighbours 3 Ni at 1.86–2.08 Å, 2 Li at 2.03–2.17 Å
O ×1 at 0.7724 0.8132 0.6154; neighbours 3 Ni at 1.87–1.90 Å, 2 Li at 2.06–2.18 Å
O ×1 at 0.8642 0.2462 0.4566; neighbours 3 Ni at 1.86–2.07 Å, 2 Li at 2.07–2.11 Å
O ×1 at 0.9080 0.6061 0.3875; neighbours 3 Ni at 1.87–2.07 Å, 2 Li at 2.06–2.19 Å
O ×1 at 0.9404 0.6191 0.8445; neighbours 3 Ni at 1.87–2.09 Å, 2 Li at 2.02–2.10 Å
O ×1 at 0.9921 0.9648 0.7590; neighbours 2 Ni at 1.84–1.89 Å, 2 Li at 2.01–2.30 Å, 1 Mg at 2.04 Å
Volume 428.6 Å³ per formula unit, formation energy -6706 kJ/mol

### RbLiMg14O15
Space group Pmm2 (No. 25), 31 atoms in the conventional cell
Cell: a = 4.066 Å, b = 8.152 Å, c = 9.979 Å
Rb ×1 at 0.5000 0.5000 0.0562; neighbours 10 O at 2.41–3.46 Å
Li ×1 at 0.5000 0.0000 0.0300; neighbours 5 O at 1.89–2.25 Å
Mg ×1 at 0.5000 0.0000 0.4573; neighbours 5 O at 1.98–2.03 Å
Mg ×1 at 0.5000 0.5000 0.5106; neighbours 6 O at 1.98–2.14 Å
Mg ×2 at 0.0000 0.7489 0.9986; neighbours 5 O at 2.06–2.22 Å
Mg ×2 at 0.0000 0.7704 0.5275; neighbours 5 O at 2.00–2.21 Å
Mg ×1 at 0.0000 0.0000 0.8291; neighbours 3 O at 1.94–2.00 Å
Mg ×1 at 0.0000 0.5000 0.7354; neighbours 6 O at 1.91–2.35 Å
Mg ×1 at 0.0000 0.0000 0.2265; neighbours 6 O at 2.02–2.29 Å
Mg ×1 at 0.0000 0.5000 0.3044; neighbours 5 O at 2.03–2.08 Å
Mg ×2 at 0.5000 0.7300 0.7589; neighbours 4 O at 1.90–2.11 Å
Mg ×2 at 0.5000 0.7475 0.2809; neighbours 5 O at 2.04–2.15 Å
O ×1 at 0.5000 0.5000 0.7094; neighbours 5 Mg at 1.94–2.05 Å, 1 Rb at 3.46 Å
O ×1 at 0.5000 0.0000 0.2551; neighbours 5 Mg at 2.02–2.07 Å, 1 Li at 2.25 Å
O ×1 at 0.5000 0.5000 0.3119; neighbours 5 Mg at 1.98–2.04 Å, 1 Rb at 2.55 Å
O ×2 at 0.0000 0.7880 0.7277; neighbours 5 Mg at 2.00–2.35 Å
O ×2 at 0.0000 0.7290 0.2208; neighbours 5 Mg at 2.04–2.22 Å, 2 Rb at 3.21 Å
O ×1 at 0.0000 0.0000 0.0237; neighbours 4 Mg at 1.94–2.06 Å, 2 Li at 2.03 Å
O ×1 at 0.0000 0.5000 0.9270; neighbours 3 Mg at 1.91–2.15 Å, 2 Rb at 2.41 Å
O ×1 at 0.0000 0.0000 0.4562; neighbours 5 Mg at 2.00–2.29 Å
O ×1 at 0.0000 0.5000 0.5131; neighbours 6 Mg at 2.03–2.22 Å
O ×2 at 0.5000 0.7947 0.9414; neighbours 1 Li at 1.89 Å, 3 Mg at 1.90–2.14 Å, 1 Rb at 2.66 Å
O ×2 at 0.5000 0.7614 0.4962; neighbours 5 Mg at 1.98–2.15 Å
Volume 330.8 Å³ per formula unit, formation energy -8105 kJ/mol

### RbLiMg6O7
Space group P4mm (No. 99), 15 atoms in the conventional cell
Cell: a = 4.101 Å, c = 11.219 Å
Rb ×1 at 0.0000 0.0000 0.5403; neighbours 5 O at 2.68–2.99 Å
Li ×1 at 0.0000 0.0000 0.0319; neighbours 5 O at 1.88–2.05 Å
Mg ×1 at 0.5000 0.5000 0.0057; neighbours 5 O at 1.98–2.07 Å
Mg ×1 at 0.5000 0.5000 0.4042; neighbours 4 O at 2.06 Å
Mg ×2 at 0.0000 0.5000 0.2124; neighbours 4 O at 1.96–2.07 Å
Mg ×2 at 0.0000 0.5000 0.8385; neighbours 5 O at 2.05–2.13 Å
O ×1 at 0.0000 0.0000 0.1996; neighbours 1 Li at 1.88 Å, 4 Mg at 2.06 Å
O ×1 at 0.0000 0.0000 0.8071; neighbours 4 Mg at 2.08 Å, 1 Rb at 2.99 Å
O ×1 at 0.5000 0.5000 0.8295; neighbours 5 Mg at 1.98–2.05 Å
O ×2 at 0.0000 0.5000 0.0280; neighbours 2 Li at 2.05 Å, 4 Mg at 2.07–2.13 Å
O ×2 at 0.0000 0.5000 0.3868; neighbours 3 Mg at 1.96–2.06 Å, 2 Rb at 2.68 Å
Volume 188.7 Å³ per formula unit, formation energy -3327 kJ/mol
Same arrangement of atoms: KLiMg6O7

### RbLiMg6O7
Space group P4mm (No. 99), 15 atoms in the conventional cell
Cell: a = 4.100 Å, c = 11.655 Å
Rb ×1 at 0.0000 0.0000 0.9640; neighbours 5 O at 2.64–3.32 Å
Li ×1 at 0.5000 0.5000 0.0910; neighbours 4 O at 2.06 Å
Mg ×1 at 0.5000 0.5000 0.4973; neighbours 5 O at 2.05–2.07 Å
Mg ×1 at 0.0000 0.0000 0.4777; neighbours 6 O at 1.99–2.35 Å
Mg ×2 at 0.5000 0.0000 0.2665; neighbours 4 O at 1.87–2.58 Å
Mg ×2 at 0.5000 0.0000 0.6683; neighbours 5 O at 2.05–2.10 Å
O ×1 at 0.5000 0.5000 0.6752; neighbours 5 Mg at 2.05–2.07 Å
O ×1 at 0.0000 0.0000 0.3072; neighbours 5 Mg at 1.99–2.10 Å
O ×1 at 0.0000 0.0000 0.6792; neighbours 5 Mg at 2.05–2.35 Å, 1 Rb at 3.32 Å
O ×2 at 0.5000 0.0000 0.1061; neighbours 1 Mg at 1.87 Å, 2 Li at 2.06 Å, 2 Rb at 2.64 Å
O ×2 at 0.5000 0.0000 0.4882; neighbours 6 Mg at 2.05–2.58 Å
Volume 196.0 Å³ per formula unit, formation energy -3313 kJ/mol
Same arrangement of atoms: RbNaMg6O7

### LiMg6SbO8
Space group Pm (No. 6), 16 atoms in the conventional cell
Cell: a = 4.251 Å, b = 8.575 Å, c = 4.400 Å, β = 90.19 °
Li ×1 at 0.0027 0.5000 0.9793; neighbours 6 O at 2.01–2.39 Å
Mg ×1 at 0.0007 0.0000 0.0100; neighbours 6 O at 2.07–2.20 Å
Mg ×1 at 0.5012 0.0000 0.5063; neighbours 6 O at 2.02–2.22 Å
Mg ×2 at 0.0011 0.7600 0.5088; neighbours 6 O at 2.06–2.23 Å
Mg ×2 at 0.5003 0.7564 0.0000; neighbours 6 O at 2.09–2.26 Å
Sb ×1 at 0.5028 0.5000 0.4781; neighbours 5 O at 1.92–2.27 Å
O ×2 at 0.0005 0.7589 0.0128; neighbours 5 Mg at 2.07–2.22 Å, 1 Li at 2.23 Å
O ×2 at 0.5018 0.7641 0.5145; neighbours 5 Mg at 2.02–2.26 Å, 1 Sb at 2.27 Å
O ×1 at 0.9876 0.5000 0.5215; neighbours 2 Li at 2.01–2.39 Å, 2 Sb at 2.07–2.20 Å, 2 Mg at 2.23 Å
O ×1 at 0.0013 0.0000 0.5103; neighbours 6 Mg at 2.06–2.20 Å
O ×1 at 0.4960 0.5000 0.9151; neighbours 1 Sb at 1.92 Å, 2 Li at 2.12–2.17 Å, 2 Mg at 2.23 Å
O ×1 at 0.5007 0.0000 0.0101; neighbours 6 Mg at 2.09–2.22 Å
Volume 160.4 Å³ per formula unit, formation energy -4078 kJ/mol

* * *

# LiMg5 polymorphs (±0.9 kcal/mol)

a) Cm, 132.6 Å³ per formula unit, relative energy 0.4 kcal/mol
   Li: 10 Mg at 3.10–3.18 Å, 2 Li at 3.17 Å
   Mg: 2 Li at 3.10 Å, 10 Mg at 3.12–3.20 Å
   Mg: 9 Mg at 3.11–3.17 Å, 3 Li at 3.12–3.14 Å
   Mg: 10 Mg at 3.12–3.20 Å, 2 Li at 3.13 Å
   Mg: 1 Li at 3.10 Å, 11 Mg at 3.12–3.19 Å
   Mg: 10 Mg at 3.11–3.19 Å, 2 Li at 3.18 Å

b) P-6m2, 132.9 Å³ per formula unit, relative energy 1.0 kcal/mol
   Li: 6 Mg at 3.05 Å, 6 Li at 3.18 Å
   Mg: 3 Li at 3.05 Å, 9 Mg at 3.17 Å
   Mg: 12 Mg at 3.16 Å
   Mg: 12 Mg at 3.16 Å

c) Amm2, 132.6 Å³ per formula unit, relative energy 0.5 kcal/mol
   Li: 10 Mg at 3.11–3.14 Å, 2 Li at 3.17 Å
   Mg: 12 Mg at 3.14–3.20 Å
   Mg: 8 Mg at 3.11–3.18 Å, 4 Li at 3.13 Å
   Mg: 10 Mg at 3.11–3.20 Å, 2 Li at 3.11 Å
   Mg: 10 Mg at 3.14–3.21 Å, 2 Li at 3.14 Å
   Mg: 10 Mg at 3.13–3.21 Å, 2 Li at 3.14 Å

d) P-62m, 132.4 Å³ per formula unit, relative energy 0.0 kcal/mol
   Li: 12 Mg at 3.12–3.17 Å
   Mg: 2 Li at 3.12 Å, 10 Mg at 3.13–3.19 Å
   Mg: 9 Mg at 3.13–3.17 Å, 3 Li at 3.17 Å

* * *

# Isostructural LiMg14R, R = Ti, V, Fe, Co, Ni, Cu and Zn, P-6m2 (No. 187) (±1.2 kcal/mol per atom)

{"compound": "LiMg14Ti", "a (Å)": "6.353", "c (Å)": "10.060", "volume per formula unit (Å³)": "351.6", "R–Mg distance (Å)": "3.05", "formation energy (kcal/mol)": "13"}
{"compound": "LiMg14V", "a (Å)": "6.320", "c (Å)": "10.086", "volume per formula unit (Å³)": "348.8", "R–Mg distance (Å)": "3.05", "formation energy (kcal/mol)": "26"}
{"compound": "LiMg14Fe", "a (Å)": "6.282", "c (Å)": "10.043", "volume per formula unit (Å³)": "343.3", "R–Mg distance (Å)": "3.00", "formation energy (kcal/mol)": "24"}
{"compound": "LiMg14Co", "a (Å)": "6.260", "c (Å)": "9.987", "volume per formula unit (Å³)": "338.9", "R–Mg distance (Å)": "2.95", "formation energy (kcal/mol)": "19"}
{"compound": "LiMg14Ni", "a (Å)": "6.248", "c (Å)": "9.975", "volume per formula unit (Å³)": "337.2", "R–Mg distance (Å)": "2.94", "formation energy (kcal/mol)": "6"}
{"compound": "LiMg14Cu", "a (Å)": "6.273", "c (Å)": "10.056", "volume per formula unit (Å³)": "342.7", "R–Mg distance (Å)": "3.00", "formation energy (kcal/mol)": "5"}
{"compound": "LiMg14Zn", "a (Å)": "6.290", "c (Å)": "10.176", "volume per formula unit (Å³)": "348.7", "R–Mg distance (Å)": "3.07", "formation energy (kcal/mol)": "−2"}